Crystal structure (calculated, ±1.2 kcal/mol per atom)

AgCaN
Space group P-6m2 (No. 187), 3 atoms in the conventional cell
Cell: a = 4.112 Å, c = 4.144 Å
Ca ×1 at 0.6667 0.3333 0.5000; neighbours 3 N at 2.37 Å
Ag ×1 at 0.3333 0.6667 0.0000; neighbours 2 N at 2.07 Å
N ×1 at 0.3333 0.6667 0.5000; neighbours 2 Ag at 2.07 Å, 3 Ca at 2.37 Å
Volume 60.7 Å³ per formula unit, formation energy -7 kcal/mol
Same arrangement of atoms: LiMnN, BeBGe